# Crystal structure (calculated, ±0.03 eV/atom)

Li4Mn3WO8
Space group R-3m (No. 166), 48 atoms in the conventional cell
Cell: a = 6.157 Å, c = 14.412 Å
Li ×3 at 0.3333 0.6667 0.1667; neighbours 6 O at 2.35 Å
Li ×9 at 0.6667 0.8333 0.8333; neighbours 6 O at 2.11–2.22 Å
Mn ×9 at 0.0000 0.5000 0.0000; neighbours 6 O at 2.08–2.20 Å
W ×3 at 0.6667 0.3333 0.3333; neighbours 6 O at 1.94 Å
O ×6 at 0.3333 0.6667 0.4079; neighbours 3 Mn at 2.08 Å, 3 Li at 2.22 Å
O ×18 at 0.7045 0.8522 0.0787; neighbours 1 W at 1.94 Å, 3 Li at 2.11–2.35 Å, 2 Mn at 2.20 Å
Volume 157.7 Å³ per formula unit, formation energy -2.162 eV/atom
Same arrangement of atoms: Li4Cr3VO8, Li4Cu3FeO8, Li4Fe3VO8, Li4Ni3WO8